Relaxed crystal structures (computed, machine-learned potential, ±0.03 eV/atom)

### CuAs2O4
Space group P4_2/mbc (No. 135), 28 atoms in the conventional cell
Cell: a = 8.543 Å, c = 5.526 Å
Cu ×4 at 0.0000 0.5000 0.2500; neighbours 6 O at 1.94–2.43 Å
As ×8 at 0.3392 0.2999 0.0000; neighbours 3 O at 1.75–1.82 Å
O ×8 at 0.9023 0.3748 0.5000; neighbours 1 As at 1.75 Å, 2 Cu at 1.94 Å
O ×8 at 0.7007 0.2007 0.7500; neighbours 2 As at 1.82 Å, 1 Cu at 2.43 Å
Volume 100.8 Å³ per formula unit, formation energy −1.242 eV/atom
Same arrangement of atoms: CuSb2O4, NiAs2O4, FeAs2O4, MnAs2O4

### Zn3Mn2O7
Space group Cmc2_1 (No. 36), 48 atoms in the conventional cell
Cell: a = 17.746 Å, b = 5.024 Å, c = 5.110 Å
Mn ×8 at 0.3977 0.7496 0.2484; neighbours 6 O at 1.87–1.94 Å
Zn ×4 at 0.5000 0.2549 0.2962; neighbours 4 O at 2.02–2.10 Å
Zn ×8 at 0.1972 0.7599 0.1902; neighbours 4 O at 1.98–2.04 Å
O ×8 at 0.2018 0.1387 0.3041; neighbours 1 Mn at 1.87 Å, 3 Zn at 1.98–2.04 Å
O ×8 at 0.1309 0.4374 0.9436; neighbours 2 Mn at 1.89–1.93 Å, 1 Zn at 2.01 Å
O ×8 at 0.0766 0.9343 0.0617; neighbours 2 Mn at 1.90 Å, 1 Zn at 2.02 Å
O ×4 at 0.0000 0.3691 0.1878; neighbours 2 Mn at 1.94 Å, 2 Zn at 2.02–2.10 Å
Volume 113.9 Å³ per formula unit, formation energy −1.790 eV/atom

* * *

Relaxed crystal structure

### KNaMg6O7
Space group P4mm (No. 99), 15 atoms in the conventional cell
Cell: a = 4.185 Å, c = 10.796 Å
K ×1 at 0.0000 0.0000 0.9677; neighbours 6 O at 2.52–3.43 Å
Na ×1 at 0.0000 0.0000 0.4845; neighbours 6 O at 2.10–2.39 Å
Mg ×1 at 0.5000 0.5000 0.0780; neighbours 4 O at 2.10 Å
Mg ×1 at 0.5000 0.5000 0.4966; neighbours 5 O at 1.99–2.11 Å
Mg ×2 at 0.0000 0.5000 0.2792; neighbours 4 O at 1.96–2.11 Å
Mg ×2 at 0.0000 0.5000 0.6736; neighbours 5 O at 2.09–2.15 Å
O ×1 at 0.0000 0.0000 0.2856; neighbours 4 Mg at 2.09 Å, 1 Na at 2.15 Å, 1 K at 3.43 Å
O ×1 at 0.0000 0.0000 0.7061; neighbours 4 Mg at 2.12 Å, 1 Na at 2.39 Å, 1 K at 2.82 Å
O ×1 at 0.5000 0.5000 0.6808; neighbours 5 Mg at 1.99–2.09 Å
O ×2 at 0.0000 0.5000 0.0979; neighbours 3 Mg at 1.96–2.10 Å, 2 K at 2.52 Å
O ×2 at 0.0000 0.5000 0.4746; neighbours 2 Na at 2.10 Å, 4 Mg at 2.11–2.15 Å
Volume 189.1 Å³ per formula unit, formation energy -2.200 eV/atom